## Polymorphs of GdAl3B4O12 (calculated, machine-learned potential, ±3 kcal/mol)

1) C2, 179.6 Å³ per formula unit, relative energy 0.0 kcal/mol
   Gd: 12 O at 2.32–3.10 Å
   Al: 6 O at 1.84–1.94 Å
   B: 3 O at 1.36–1.38 Å
   O: 1 B at 1.36–1.38 Å, 1 to 2 Al at 1.84–1.94 Å, 0 to 2 Gd at 2.32–3.10 Å
2) R32, 179.5 Å³ per formula unit, relative energy 0.1 kcal/mol
   Gd: 12 O at 2.33–3.05 Å
   Al: 6 O at 1.85–1.93 Å
   B: 3 O at 1.36–1.38 Å
   O: 1 B at 1.36–1.38 Å, 1 to 2 Al at 1.85–1.93 Å, 0 to 2 Gd at 2.33–3.05 Å

## Polymorphs of GdAlO3 (±7 meV/atom)

A) Pm-3m, 50.1 Å³ per formula unit, relative energy 66 meV/atom; a = 3.685 Å
   Gd (0.500, 0.500, 0.500): 12 O at 2.61 Å
   Al (0.000, 0.000, 0.000): 6 O at 1.84 Å
   O (0.500, 0.000, 0.000): 2 Al at 1.84 Å, 4 Gd at 2.61 Å
B) Pnma, 51.1 Å³ per formula unit, relative energy 0 meV/atom; a = 5.281 Å, b = 7.404 Å, c = 5.226 Å
   Gd (0.461, 0.750, 0.008): 12 O at 2.30–3.14 Å
   Al (0.500, 0.500, 0.500): 6 O at 1.89 Å
   O (0.786, 0.462, 0.715): 2 Al at 1.89 Å, 4 Gd at 2.33–3.14 Å
   O (0.985, 0.250, 0.072): 2 Al at 1.89 Å, 4 Gd at 2.30–2.96 Å